Relaxed crystal structures (calculated, ±0.03 eV per atom)

### MnSnP2O8
Space group P2_1/m (No. 11), 24 atoms in the conventional cell
Cell: a = 4.907 Å, b = 5.910 Å, c = 9.951 Å, β = 90.47 °
Mn ×2 at 0.0748 0.7500 0.2242; neighbours 6 O at 2.05–2.33 Å
Sn ×2 at 0.5687 0.2500 0.2805; neighbours 6 O at 1.98–2.12 Å
P ×2 at 0.1381 0.2500 0.0943; neighbours 4 O at 1.48–1.57 Å
P ×2 at 0.6111 0.7500 0.4148; neighbours 4 O at 1.49–1.57 Å
O ×2 at 0.8348 0.7500 0.0542; neighbours 1 P at 1.48 Å, 1 Mn at 2.05 Å
O ×2 at 0.8372 0.2500 0.1330; neighbours 1 P at 1.53 Å, 1 Sn at 1.98 Å
O ×2 at 0.3096 0.7500 0.3970; neighbours 1 P at 1.49 Å, 1 Mn at 2.06 Å
O ×2 at 0.3105 0.2500 0.4355; neighbours 1 P at 1.54 Å, 1 Sn at 2.00 Å
O ×4 at 0.2928 0.0510 0.1665; neighbours 1 P at 1.57 Å, 1 Sn at 2.12 Å, 1 Mn at 2.16 Å
O ×4 at 0.7518 0.9557 0.3444; neighbours 1 P at 1.57 Å, 1 Sn at 2.06 Å, 1 Mn at 2.33 Å
Volume 144.3 Å³ per formula unit, formation energy -28.27 eV per formula unit

---

### MnTi3Sn2P6O24
Space group R3 (No. 146), 108 atoms in the conventional cell
Cell: a = 8.290 Å, c = 23.265 Å
Ti ×3 at 0.6667 0.3333 0.4807; neighbours 6 O at 1.89–1.98 Å
Ti ×3 at 0.0000 0.0000 0.3531; neighbours 6 O at 1.91 Å
Ti ×3 at 0.0000 0.0000 0.6559; neighbours 6 O at 1.84–2.12 Å
Mn ×3 at 0.3333 0.6667 0.5088; neighbours 6 O at 2.07–2.28 Å
Sn ×3 at 0.3333 0.6667 0.6440; neighbours 3 O at 2.17 Å
Sn ×3 at 0.0000 0.0000 0.5164; neighbours 3 O at 2.23 Å
P ×9 at 0.3791 0.3252 0.5841; neighbours 4 O at 1.51–1.56 Å
P ×9 at 0.0410 0.3700 0.4177; neighbours 4 O at 1.50–1.57 Å
O ×9 at 0.8423 0.5331 0.6390; neighbours 1 P at 1.51 Å, 1 Ti at 1.91 Å
O ×9 at 0.8780 0.3982 0.4344; neighbours 1 P at 1.53 Å, 1 Ti at 1.89 Å
O ×9 at 0.1798 0.4183 0.4651; neighbours 1 P at 1.50 Å, 1 Mn at 2.07 Å
O ×9 at 0.9613 0.1673 0.3997; neighbours 1 P at 1.53 Å, 1 Ti at 1.91 Å
O ×9 at 0.4505 0.2755 0.5308; neighbours 1 P at 1.52 Å, 1 Ti at 1.98 Å
O ×9 at 0.4024 0.5212 0.5795; neighbours 1 P at 1.54 Å, 1 Sn at 2.17 Å, 1 Mn at 2.28 Å
O ×9 at 0.1675 0.1814 0.5895; neighbours 1 P at 1.56 Å, 1 Ti at 2.12 Å, 1 Sn at 2.23 Å
O ×9 at 0.3649 0.8715 0.3627; neighbours 1 P at 1.57 Å, 1 Ti at 1.84 Å
Volume 461.6 Å³ per formula unit, formation energy -94.24 eV per formula unit

---

### SrZnMnP2O8
Space group P-1 (No. 2), 26 atoms in the conventional cell
Cell: a = 5.447 Å, b = 6.861 Å, c = 9.380 Å, α = 110.50 °, β = 102.07 °, γ = 97.74 °
Sr ×2 at 0.2413 0.7983 0.0475; neighbours 9 O at 2.53–3.34 Å
Mn ×2 at 0.6271 0.8357 0.5587; neighbours 6 O at 2.07–2.24 Å
Zn ×2 at 0.9934 0.3812 0.6427; neighbours 4 O at 1.93–2.02 Å
P ×2 at 0.3910 0.4169 0.2235; neighbours 4 O at 1.52–1.57 Å
P ×2 at 0.8373 0.0177 0.2980; neighbours 4 O at 1.50–1.56 Å
O ×2 at 0.7985 0.5515 0.9057; neighbours 1 P at 1.52 Å, 2 Sr at 2.54–2.58 Å
O ×2 at 0.6697 0.4679 0.2139; neighbours 1 P at 1.54 Å, 1 Zn at 1.93 Å, 1 Sr at 2.68 Å
O ×2 at 0.6756 0.8078 0.7797; neighbours 1 P at 1.52 Å, 1 Mn at 2.11 Å, 1 Sr at 2.54 Å
O ×2 at 0.9568 0.1188 0.6940; neighbours 1 P at 1.56 Å, 1 Zn at 2.02 Å, 1 Mn at 2.23 Å, 1 Sr at 2.77 Å
O ×2 at 0.0135 0.7516 0.5835; neighbours 1 P at 1.56 Å, 1 Zn at 1.98 Å, 1 Mn at 2.24 Å
O ×2 at 0.2627 0.0017 0.8695; neighbours 1 P at 1.50 Å, 3 Sr at 2.53–3.34 Å
O ×2 at 0.3608 0.5733 0.3841; neighbours 1 P at 1.57 Å, 1 Zn at 1.97 Å, 1 Mn at 2.07 Å
O ×2 at 0.6151 0.9452 0.3602; neighbours 1 P at 1.55 Å, 2 Mn at 2.18–2.23 Å, 1 Sr at 2.94 Å
Volume 156.4 Å³ per formula unit, formation energy -35.17 eV per formula unit

---

### Mn3TiP6Te2O24
Space group R3 (No. 146), 108 atoms in the conventional cell
Cell: a = 8.740 Å, c = 21.731 Å
Ti ×3 at 0.3333 0.6667 0.5187; neighbours 6 O at 1.93–1.95 Å
Mn ×3 at 0.6667 0.3333 0.5037; neighbours 6 O at 1.98–2.38 Å
Mn ×3 at 0.0000 0.0000 0.3522; neighbours 6 O at 2.18–2.25 Å
Mn ×3 at 0.0000 0.0000 0.6624; neighbours 6 O at 2.01–2.30 Å
Te ×3 at 0.6667 0.3333 0.3609; neighbours 3 O at 1.90 Å
Te ×3 at 0.0000 0.0000 0.5193; neighbours 3 O at 1.95 Å
P ×9 at 0.6284 0.6675 0.4153; neighbours 4 O at 1.49–1.65 Å
P ×9 at 0.6656 0.0247 0.5788; neighbours 4 O at 1.49–1.62 Å
O ×9 at 0.4507 0.3401 0.6375; neighbours 1 P at 1.49 Å, 1 Mn at 2.18 Å
O ×9 at 0.6537 0.4930 0.4171; neighbours 1 P at 1.65 Å, 1 Te at 1.90 Å, 1 Mn at 2.38 Å
O ×9 at 0.8095 0.8244 0.4251; neighbours 1 P at 1.50 Å, 1 Mn at 2.25 Å
O ×9 at 0.5061 0.6433 0.4690; neighbours 1 P at 1.52 Å, 1 Ti at 1.95 Å
O ×9 at 0.6992 0.1290 0.5208; neighbours 1 P at 1.50 Å, 1 Mn at 1.98 Å
O ×9 at 0.5042 0.8376 0.5748; neighbours 1 P at 1.54 Å, 1 Ti at 1.93 Å
O ×9 at 0.8277 0.9841 0.5798; neighbours 1 P at 1.62 Å, 1 Te at 1.95 Å, 1 Mn at 2.30 Å
O ×9 at 0.1052 0.4528 0.3537; neighbours 1 P at 1.49 Å, 1 Mn at 2.01 Å
Volume 479.2 Å³ per formula unit, formation energy -80.46 eV per formula unit

Relaxed crystal structures (±3 kJ/mol per atom)

Mn3VP6Te2O24
Space group P1 (No. 1), 36 atoms in the conventional cell
Cell: a = 8.711 Å, b = 8.733 Å, c = 8.763 Å, α = 60.35 °, β = 60.32 °, γ = 60.08 °
Mn ×1 at 0.8272 0.8228 0.5102; neighbours 6 O at 1.97–2.43 Å
Mn ×1 at 0.6513 0.6512 0.0542; neighbours 6 O at 2.14–2.35 Å
Mn ×1 at 0.3379 0.3382 0.9850; neighbours 6 O at 2.00–2.32 Å
V ×1 at 0.1475 0.1477 0.5596; neighbours 6 O at 1.85–1.98 Å
Te ×1 at 0.9680 0.9750 0.0793; neighbours 3 O at 1.89–1.91 Å
Te ×1 at 0.4813 0.4874 0.5516; neighbours 3 O at 1.95 Å
P ×1 at 0.5416 0.2505 0.2543; neighbours 4 O at 1.49–1.63 Å
P ×1 at 0.2530 0.9564 0.2443; neighbours 4 O at 1.49–1.66 Å
P ×1 at 0.9579 0.5438 0.2461; neighbours 4 O at 1.49–1.65 Å
P ×1 at 0.0628 0.4446 0.7357; neighbours 4 O at 1.49–1.62 Å
P ×1 at 0.7569 0.0631 0.7344; neighbours 4 O at 1.49–1.61 Å
P ×1 at 0.4448 0.7576 0.7355; neighbours 4 O at 1.49–1.62 Å
O ×1 at 0.4900 0.7005 0.9040; neighbours 1 P at 1.49 Å, 1 Mn at 2.14 Å
O ×1 at 0.9128 0.4765 0.9120; neighbours 1 P at 1.49 Å, 1 Mn at 2.16 Å
O ×1 at 0.7384 0.0746 0.2545; neighbours 1 P at 1.63 Å, 1 Te at 1.91 Å, 1 Mn at 2.37 Å
O ×1 at 0.7090 0.9169 0.9186; neighbours 1 P at 1.49 Å, 1 Mn at 2.21 Å
O ×1 at 0.5579 0.3939 0.2887; neighbours 1 P at 1.51 Å, 1 Mn at 2.35 Å
O ×1 at 0.3877 0.1731 0.4171; neighbours 1 P at 1.53 Å, 1 V at 1.89 Å
O ×1 at 0.0744 0.9346 0.2450; neighbours 1 P at 1.66 Å, 1 Te at 1.89 Å, 1 Mn at 2.43 Å
O ×1 at 0.3986 0.7630 0.2696; neighbours 1 P at 1.51 Å, 1 Mn at 2.22 Å
O ×1 at 0.7657 0.5593 0.2745; neighbours 1 P at 1.51 Å, 1 Mn at 2.22 Å
O ×1 at 0.0490 0.6043 0.5588; neighbours 1 P at 1.50 Å, 1 Mn at 1.97 Å
O ×1 at 0.0903 0.2576 0.7332; neighbours 1 P at 1.54 Å, 1 V at 1.92 Å
O ×1 at 0.7801 0.0380 0.5670; neighbours 1 P at 1.49 Å, 1 Mn at 1.98 Å
O ×1 at 0.1781 0.0172 0.4096; neighbours 1 P at 1.51 Å, 1 V at 1.98 Å
O ×1 at 0.9296 0.7435 0.2499; neighbours 1 P at 1.65 Å, 1 Te at 1.90 Å, 1 Mn at 2.33 Å
O ×1 at 0.0240 0.3940 0.4089; neighbours 1 P at 1.51 Å, 1 V at 1.95 Å
O ×1 at 0.2660 0.4059 0.7342; neighbours 1 P at 1.62 Å, 1 Te at 1.95 Å, 1 Mn at 2.30 Å
O ×1 at 0.5963 0.2654 0.7325; neighbours 1 P at 1.61 Å, 1 Te at 1.97 Å, 1 Mn at 2.32 Å
O ×1 at 0.9254 0.0977 0.7131; neighbours 1 P at 1.55 Å, 1 V at 1.85 Å
O ×1 at 0.5988 0.7891 0.5523; neighbours 1 P at 1.50 Å, 1 Mn at 1.98 Å
O ×1 at 0.4042 0.5920 0.7421; neighbours 1 P at 1.62 Å, 1 Te at 1.96 Å, 1 Mn at 2.27 Å
O ×1 at 0.3036 0.0986 0.0584; neighbours 1 P at 1.49 Å, 1 Mn at 2.00 Å
O ×1 at 0.2577 0.9200 0.7386; neighbours 1 P at 1.54 Å, 1 V at 1.96 Å
O ×1 at 0.0998 0.5411 0.0591; neighbours 1 P at 1.49 Å, 1 Mn at 2.00 Å
O ×1 at 0.5322 0.3050 0.0684; neighbours 1 P at 1.49 Å, 1 Mn at 2.00 Å
Volume 474.0 Å³ per formula unit, formation energy -7487 kJ/mol

MnTiP2O8
Space group R3 (No. 146), 108 atoms in the conventional cell
Cell: a = 8.563 Å, c = 20.849 Å
Ti ×3 at 0.0000 0.0000 0.3524; neighbours 6 O at 1.84–1.99 Å
Ti ×3 at 0.0000 0.0000 0.1443; neighbours 6 O at 1.87–2.03 Å
Ti ×3 at 0.0000 0.0000 0.6479; neighbours 6 O at 1.85–2.08 Å
Mn ×3 at 0.0000 0.0000 0.9968; neighbours 6 O at 2.16–2.23 Å
Mn ×3 at 0.0000 0.0000 0.8555; neighbours 6 O at 2.03–2.21 Å
Mn ×3 at 0.0000 0.0000 0.4982; neighbours 6 O at 2.22–2.27 Å
P ×9 at 0.6319 0.6654 0.4180; neighbours 4 O at 1.48–1.56 Å
P ×9 at 0.6738 0.0451 0.5835; neighbours 4 O at 1.51–1.54 Å
O ×9 at 0.8127 0.8121 0.6923; neighbours 1 P at 1.56 Å, 1 Ti at 1.85 Å
O ×9 at 0.6395 0.4900 0.4106; neighbours 1 P at 1.54 Å, 1 Ti at 2.03 Å, 1 Mn at 2.23 Å
O ×9 at 0.5529 0.6792 0.4795; neighbours 1 P at 1.48 Å, 1 Mn at 2.03 Å
O ×9 at 0.8287 0.8237 0.4159; neighbours 1 P at 1.55 Å, 1 Ti at 1.99 Å, 1 Mn at 2.27 Å
O ×9 at 0.6717 0.1460 0.5223; neighbours 1 P at 1.54 Å, 1 Ti at 1.87 Å
O ×9 at 0.5020 0.8696 0.5947; neighbours 1 P at 1.51 Å, 2 Mn at 2.16–2.21 Å
O ×9 at 0.8382 0.0186 0.5777; neighbours 1 P at 1.54 Å, 1 Ti at 2.08 Å, 1 Mn at 2.22 Å
O ×9 at 0.7996 0.9632 0.3070; neighbours 1 P at 1.53 Å, 1 Ti at 1.84 Å
Volume 147.1 Å³ per formula unit, formation energy -3131 kJ/mol

MnTi4P6O24
Space group R-3 (No. 148), 105 atoms in the conventional cell
Cell: a = 8.525 Å, c = 20.866 Å
Ti ×6 at 0.0000 0.0000 0.1472; neighbours 6 O at 1.85–2.04 Å
Ti ×6 at 0.0000 0.0000 0.3662; neighbours 6 O at 1.89–1.95 Å
Mn ×3 at 0.3333 0.6667 0.6667; neighbours 6 O at 2.22 Å
P ×18 at 0.6603 0.0423 0.5866; neighbours 4 O at 1.51–1.54 Å
O ×18 at 0.8256 0.0217 0.3118; neighbours 1 P at 1.51 Å, 1 Ti at 1.95 Å
O ×18 at 0.9912 0.8091 0.1920; neighbours 1 P at 1.54 Å, 1 Ti at 1.85 Å
O ×18 at 0.8002 0.8336 0.4161; neighbours 1 P at 1.52 Å, 1 Ti at 1.89 Å
O ×18 at 0.5035 0.1514 0.4131; neighbours 1 P at 1.54 Å, 1 Ti at 2.04 Å, 1 Mn at 2.22 Å
Volume 437.7 Å³ per formula unit, formation energy -9440 kJ/mol